Mixtures of solids and their lowest-energy products at 0 K (computed)

6 SiF4 + 11 Ti -> 8 TiF3 + 3 TiSi2   -384 ± 18 kcal/mol
LiI + GeI4: no products of lower energy found
CaI2 + Zn: no products of lower energy found
OsBr4 + 2 Sn -> Os + 2 SnBr2   -101 ± 3 kcal/mol
CaO + Gd2O3: no products of lower energy found
Er2Te3 + Pr2Te3: no products of lower energy found